Relaxed crystal structure (calculated, ±0.03 eV/atom)

### LiCoP4O12
Space group C2/c (No. 15), 72 atoms in the conventional cell
Cell: a = 11.616 Å, b = 8.223 Å, c = 9.685 Å, β = 118.22 °
Li ×4; neighbours 6 O at 1.90–2.31 Å
Co ×4; neighbours 6 O at 1.94–2.02 Å
P ×8; neighbours 4 O at 1.48–1.58 Å
P ×8; neighbours 4 O at 1.45–1.61 Å
O ×8; neighbours 1 P at 1.51 Å, 1 Co at 1.99 Å, 1 Li at 2.31 Å
O ×8; neighbours 1 P at 1.50 Å, 1 Co at 2.02 Å, 1 Li at 2.23 Å
O ×8; neighbours 1 P at 1.48 Å, 1 Co at 1.94 Å
O ×8; neighbours 2 P at 1.58–1.60 Å
O ×8; neighbours 2 P at 1.58–1.61 Å
O ×8; neighbours 1 P at 1.45 Å, 1 Li at 1.90 Å
Volume 203.8 Å³ per formula unit, formation energy −2.279 eV/atom


Relaxed crystal structures (±0.03 eV per atom)

Li4CoMn3P4O16
Space group Pm (No. 6), 28 atoms in the conventional cell
Cell: a = 4.697 Å, b = 6.020 Å, c = 10.325 Å, β = 90.04 °
Li ×2 at 0.0017 0.2502 0.0033
Li ×2 at 0.4985 0.7494 0.4971
Mn ×1 at 0.4762 0.5000 0.7794
Mn ×1 at 0.5266 0.0000 0.2210
Mn ×1 at 0.9725 0.0000 0.7186
Co ×1 at 0.0259 0.5000 0.2797
P ×1 at 0.0851 0.0000 0.4074
P ×1 at 0.4102 0.0000 0.9088
P ×1 at 0.5923 0.5000 0.0960
P ×1 at 0.9115 0.5000 0.5874
O ×1 at 0.2132 0.0000 0.5443
O ×2 at 0.2160 0.2041 0.3367
O ×1 at 0.2346 0.5000 0.5926
O ×1 at 0.2689 0.5000 0.1018
O ×2 at 0.2764 0.2029 0.8390
O ×1 at 0.2875 0.0000 0.0467
O ×1 at 0.7105 0.5000 0.9572
O ×2 at 0.7304 0.7018 0.1654
O ×1 at 0.7334 0.0000 0.9053
O ×1 at 0.7619 0.0000 0.4060
O ×2 at 0.7765 0.7021 0.6578
O ×1 at 0.7902 0.5000 0.4491
Volume 291.9 Å³ per formula unit, formation energy -70.64 eV per formula unit

---

Li7Co3Mn2O12
Space group C2/m (No. 12), 48 atoms in the conventional cell
Cell: a = 28.541 Å, b = 2.849 Å, c = 5.033 Å, β = 99.11 °
Li ×4 at 0.5773 0.5000 0.9168
Li ×4 at 0.7511 0.5000 0.7584
Li ×4 at 0.9225 0.5000 0.5695
Li ×2 at 0.5000 0.5000 0.5000
Mn ×4 at 0.8343 0.0000 0.6600
Co ×4 at 0.8349 0.5000 0.1617
Co ×2 at 0.5000 0.0000 0.0000
O ×4 at 0.7046 0.5000 0.0614
O ×4 at 0.8713 0.5000 0.8368
O ×4 at 0.5382 0.0000 0.7434
O ×4 at 0.8724 0.0000 0.3857
O ×4 at 0.5364 0.5000 0.1869
O ×4 at 0.7040 0.0000 0.5188
Volume 202.1 Å³ per formula unit, formation energy -44.11 eV per formula unit

---

Sm3P3O14
Space group P1 (No. 1), 80 atoms in the conventional cell
Cell: a = 7.036 Å, b = 12.155 Å, c = 14.392 Å, α = 114.94 °, β = 104.15 °, γ = 90.00 °
Sm: neighbours 8 to 9 O at 2.37–3.29 Å
P: neighbours 4 O at 1.53 Å
O: neighbours 0 to 1 P at 1.53 Å, 0 to 2 Sm at 2.37–3.29 Å, 0 to 1 O at 1.21 Å
Volume 268.7 Å³ per formula unit, formation energy -59.95 eV per formula unit